# Relaxed crystal structures (calculated, ±0.05 eV per atom)

Sr3CaIr2O9
Space group P2_1/c (No. 14), 60 atoms in the conventional cell
Cell: a = 13.939 Å, b = 5.698 Å, c = 9.833 Å, β = 90.06 °
Sr ×4; neighbours 11 O at 2.48–3.34 Å
Sr ×4; neighbours 11 O at 2.51–3.36 Å
Sr ×4; neighbours 10 O at 2.49–3.22 Å
Ca ×2; neighbours 6 O at 2.22–2.24 Å
Ca ×2; neighbours 6 O at 2.23 Å
Ir ×4; neighbours 6 O at 1.90–2.03 Å
Ir ×4; neighbours 6 O at 1.90–2.04 Å
O ×4; neighbours 1 Ir at 1.92 Å, 1 Ca at 2.23 Å, 4 Sr at 2.54–3.14 Å
O ×4; neighbours 1 Ir at 1.90 Å, 1 Ca at 2.22 Å, 4 Sr at 2.48–3.22 Å
O ×4; neighbours 1 Ir at 1.91 Å, 1 Ca at 2.24 Å, 3 Sr at 2.52–2.80 Å
O ×4; neighbours 1 Ir at 1.92 Å, 1 Ca at 2.23 Å, 4 Sr at 2.55–3.34 Å
O ×4; neighbours 1 Ir at 1.91 Å, 1 Ca at 2.23 Å, 4 Sr at 2.53–3.36 Å
O ×4; neighbours 2 Ir at 2.02 Å, 3 Sr at 2.50–2.84 Å
O ×4; neighbours 2 Ir at 2.01–2.04 Å, 3 Sr at 2.51–2.81 Å
O ×4; neighbours 1 Ir at 1.90 Å, 1 Ca at 2.23 Å, 3 Sr at 2.50–2.81 Å
O ×4; neighbours 2 Ir at 2.01–2.03 Å, 4 Sr at 2.49–3.28 Å
Volume 195.2 Å³ per formula unit, formation energy −32.43 eV per formula unit

K3NaMo5Se2O23
Space group P2_1/c (No. 14), 136 atoms in the conventional cell
Cell: a = 9.935 Å, b = 24.724 Å, c = 9.278 Å, β = 117.06 °
K ×4; neighbours 10 O at 2.73–3.37 Å
K ×4; neighbours 12 O at 2.62–3.53 Å
K ×4; neighbours 8 O at 2.62–3.44 Å
Na ×4; neighbours 7 O at 2.35–3.00 Å
Mo ×4; neighbours 6 O at 1.72–2.33 Å
Mo ×4; neighbours 6 O at 1.72–2.34 Å
Mo ×4; neighbours 6 O at 1.70–2.31 Å
Mo ×4; neighbours 6 O at 1.70–2.33 Å
Mo ×4; neighbours 6 O at 1.70–2.31 Å
Se ×4; neighbours 3 O at 1.65–1.72 Å
Se ×4; neighbours 3 O at 1.66–1.73 Å
O ×4; neighbours 1 Mo at 1.72 Å, 3 K at 2.74–3.37 Å
O ×4; neighbours 1 Mo at 1.72 Å, 2 Na at 2.55–3.00 Å, 1 K at 2.72 Å
O ×4; neighbours 1 Mo at 1.72 Å, 2 K at 2.62–3.02 Å
O ×4; neighbours 1 Mo at 1.72 Å, 1 Na at 2.35 Å, 1 K at 3.08 Å
O ×4; neighbours 1 Mo at 1.70 Å, 1 K at 2.81 Å
O ×4; neighbours 1 Mo at 1.72 Å, 2 K at 2.77–2.89 Å
O ×4; neighbours 1 Mo at 1.74 Å, 2 Na at 2.44–2.49 Å, 1 K at 3.18 Å
O ×4; neighbours 1 Mo at 1.70 Å, 1 K at 2.78 Å
O ×4; neighbours 1 Mo at 1.72 Å, 3 K at 2.73–3.46 Å
O ×4; neighbours 1 Mo at 1.70 Å, 2 K at 2.62–3.06 Å
O ×4; neighbours 1 Se at 1.66 Å, 1 Mo at 2.33 Å, 1 K at 2.69 Å
O ×4; neighbours 2 Mo at 1.91–1.94 Å, 1 K at 2.69 Å
O ×4; neighbours 1 Se at 1.72 Å, 2 Mo at 2.31–2.33 Å, 1 K at 2.86 Å
O ×4; neighbours 2 Mo at 1.91–1.94 Å
O ×4; neighbours 2 Mo at 1.93–1.95 Å, 2 K at 2.69–3.28 Å
O ×4; neighbours 2 Mo at 1.90 Å, 1 K at 2.99 Å
O ×4; neighbours 1 Se at 1.72 Å, 2 Mo at 2.17–2.31 Å
O ×4; neighbours 1 Se at 1.71 Å, 2 Mo at 2.28–2.31 Å, 1 K at 3.03 Å
O ×4; neighbours 2 Mo at 1.95 Å, 1 Na at 2.46 Å
O ×4; neighbours 1 Se at 1.65 Å, 1 Mo at 2.26 Å, 1 K at 2.85 Å
O ×4; neighbours 1 Se at 1.73 Å, 2 Mo at 2.14–2.34 Å, 1 K at 3.53 Å
O ×4; neighbours 1 O at 1.20 Å, 3 K at 3.08–3.44 Å
O ×4; neighbours 1 O at 1.20 Å, 1 Na at 2.73 Å, 1 K at 2.83 Å
Volume 507.4 Å³ per formula unit, formation energy −60.86 eV per formula unit

MgZr
Space group Pmma (No. 51), 4 atoms in the conventional cell
Cell: a = 5.129 Å, b = 3.144 Å, c = 5.434 Å
Mg ×2; neighbours 8 Zr at 3.11–3.14 Å, 4 Mg at 3.14–3.21 Å
Zr ×2; neighbours 8 Mg at 3.11–3.14 Å, 6 Zr at 3.14–4.33 Å
Volume 43.8 Å³ per formula unit, formation energy 0.21 eV per formula unit

HoFe2
Space group P6_3/mmc (No. 194), 12 atoms in the conventional cell
Cell: a = 5.151 Å, c = 8.393 Å
Ho ×4; neighbours 12 Fe at 3.02 Å, 4 Ho at 3.15 Å
Fe ×2; neighbours 6 Fe at 2.56 Å, 6 Ho at 3.02 Å
Fe ×6; neighbours 6 Fe at 2.55–2.60 Å, 6 Ho at 3.02 Å
Volume 48.2 Å³ per formula unit, formation energy −0.20 eV per formula unit
Same arrangement of atoms: KNa2, Be2Ru, PrRe2, HfOs2

CrFeAs2
Space group Pmn2_1 (No. 31), 8 atoms in the conventional cell
Cell: a = 3.443 Å, b = 5.479 Å, c = 6.079 Å
Cr ×2; neighbours 6 As at 2.38–2.52 Å, 4 Fe at 2.80–2.94 Å, 2 Cr at 3.44 Å
Fe ×2; neighbours 6 As at 2.38–2.58 Å, 4 Cr at 2.80–2.94 Å, 2 Fe at 3.44 Å
As ×2; neighbours 3 Cr at 2.38–2.46 Å, 3 Fe at 2.47–2.58 Å
As ×2; neighbours 3 Fe at 2.38–2.45 Å, 3 Cr at 2.50–2.52 Å
Volume 57.3 Å³ per formula unit, formation energy −0.94 eV per formula unit

ZnCu5P2O15
Space group P2_1/c (No. 14), 92 atoms in the conventional cell
Cell: a = 11.642 Å, b = 8.435 Å, c = 10.760 Å, β = 101.32 °
Zn ×4; neighbours 5 O at 1.95–2.26 Å
Cu ×4; neighbours 6 O at 1.80–2.47 Å
Cu ×4; neighbours 4 O at 1.79–1.90 Å
Cu ×4; neighbours 6 O at 1.93–2.09 Å
Cu ×4; neighbours 5 O at 1.82–2.40 Å
Cu ×4; neighbours 5 O at 1.80–2.40 Å
P ×4; neighbours 4 O at 1.48–1.91 Å
P ×4; neighbours 4 O at 1.53–1.56 Å
O ×4; neighbours 3 Cu at 1.85–1.96 Å, 1 Zn at 2.24 Å
O ×4; neighbours 1 P at 1.53 Å, 3 Cu at 1.96–2.47 Å
O ×4; neighbours 3 Cu at 1.80–2.40 Å, 1 Zn at 2.04 Å
O ×4; neighbours 3 Cu at 1.82–1.86 Å
O ×4; neighbours 1 P at 1.48 Å, 1 Cu at 2.46 Å
O ×4; neighbours 1 P at 1.53 Å, 1 Cu at 1.84 Å
O ×4; neighbours 1 P at 1.56 Å, 2 Cu at 1.90–1.96 Å
O ×4; neighbours 2 Cu at 1.79 Å
O ×4; neighbours 3 Cu at 1.86–1.94 Å
O ×4; neighbours 3 Cu at 1.83–1.93 Å
O ×4; neighbours 1 O at 1.31 Å, 1 Cu at 2.09 Å
O ×4; neighbours 1 P at 1.53 Å, 1 Cu at 1.83 Å
O ×4; neighbours 1 P at 1.50 Å, 1 Zn at 1.95 Å
O ×4; neighbours 1 P at 1.49 Å, 1 Zn at 1.96 Å
O ×4; neighbours 1 O at 1.31 Å, 1 P at 1.91 Å, 1 Zn at 2.26 Å
Volume 259.0 Å³ per formula unit, formation energy −24.79 eV per formula unit

Nd2O3
Space group Amm2 (No. 38), 10 atoms in the conventional cell
Cell: a = 3.764 Å, b = 4.346 Å, c = 11.814 Å
Nd ×2; neighbours 5 O at 2.23–2.31 Å
Nd ×2; neighbours 6 O at 2.35–2.43 Å
O ×2; neighbours 3 Nd at 2.23–2.35 Å
O ×2; neighbours 4 Nd at 2.31–2.37 Å
O ×2; neighbours 4 Nd at 2.30–2.43 Å
Volume 96.7 Å³ per formula unit, formation energy −17.99 eV per formula unit

NaNbO3
Space group Pmc2_1 (No. 26), 20 atoms in the conventional cell
Cell: a = 7.699 Å, b = 5.504 Å, c = 5.569 Å
Na ×2; neighbours 8 O at 2.41–2.64 Å
Na ×2; neighbours 11 O at 2.33–3.05 Å
Nb ×4; neighbours 6 O at 1.86–2.16 Å
O ×4; neighbours 2 Nb at 1.86–2.16 Å, 4 Na at 2.47–3.05 Å
O ×4; neighbours 2 Nb at 1.86–2.14 Å, 3 Na at 2.33–2.96 Å
O ×2; neighbours 2 Nb at 1.98 Å, 3 Na at 2.33–2.92 Å
O ×2; neighbours 2 Nb at 1.97 Å, 2 Na at 2.41–2.48 Å
Volume 59.0 Å³ per formula unit, formation energy −13.61 eV per formula unit